Relaxed crystal structures (computed, ±3 kJ/mol per atom)

### LuP3O9
Space group P2_1/m (No. 11), 52 atoms in the conventional cell
Cell: a = 6.894 Å, b = 9.615 Å, c = 10.808 Å, β = 91.71 °
Lu ×2 at 0.6878 0.2500 0.0175
Lu ×2 at 0.8282 0.2500 0.5372
P ×4 at 0.6747 0.4650 0.2844
P ×2 at 0.6858 0.7500 0.3745
P ×4 at 0.7347 0.4894 0.7675
P ×2 at 0.8241 0.7500 0.8987
O ×2 at 0.5125 0.2500 0.5757
O ×4 at 0.5516 0.9487 0.6928
O ×2 at 0.6247 0.7500 0.9464
O ×4 at 0.6683 0.0852 0.8790
O ×4 at 0.7064 0.8726 0.2773
O ×4 at 0.7203 0.0917 0.1615
O ×4 at 0.7752 0.4073 0.3960
O ×4 at 0.8519 0.8756 0.8051
O ×4 at 0.8544 0.4122 0.6792
O ×2 at 0.8534 0.7500 0.4640
O ×2 at 0.9918 0.7500 0.9877
Volume 179.0 Å³ per formula unit, formation energy -3576 kJ/mol

### LuPO4
Space group I4_1/a (No. 88), 24 atoms in the conventional cell, origin choice 2
Cell: a = 4.742 Å, c = 10.950 Å
Lu ×4 at 0.0000 0.2500 0.6250
P ×4 at 0.5000 0.7500 0.6250
O ×16 at 0.1290 0.9937 0.8002
Volume 61.6 Å³ per formula unit, formation energy -1930 kJ/mol
Same arrangement of atoms: YCrO4, TbCrO4, HfGeO4, PrAsO4

### LuP5O14
Space group C2/c (No. 15), 160 atoms in the conventional cell
Cell: a = 12.772 Å, b = 12.647 Å, c = 12.279 Å, β = 91.23 °
Lu ×4 at 0.5000 0.5194 0.2500
Lu ×4 at 0.5000 0.9694 0.2500
P ×8 at 0.3174 0.8633 0.6091
P ×8 at 0.6498 0.6683 0.6022
P ×8 at 0.6751 0.7484 0.2605
P ×8 at 0.1456 0.0346 0.9983
P ×8 at 0.4753 0.1502 0.4666
O ×8 at 0.4753 0.0986 0.5733
O ×8 at 0.4129 0.2595 0.4791
O ×8 at 0.4393 0.0964 0.3657
O ×8 at 0.7493 0.1041 0.4938
O ×8 at 0.7434 0.7727 0.8352
O ×8 at 0.6256 0.1504 0.7316
O ×8 at 0.9233 0.0655 0.4121
O ×8 at 0.4103 0.3718 0.3072
O ×8 at 0.2463 0.2370 0.6354
O ×8 at 0.6132 0.6540 0.2850
O ×8 at 0.8890 0.9609 0.1158
O ×8 at 0.6531 0.0474 0.3217
O ×8 at 0.5910 0.1985 0.4438
O ×8 at 0.1942 0.0819 0.5250
Volume 247.8 Å³ per formula unit, formation energy -5133 kJ/mol

### Rb3LuP2O8
Space group P-3m1 (No. 164), 14 atoms in the conventional cell
Cell: a = 5.623 Å, c = 7.975 Å
Rb ×1 at 0.0000 0.0000 0.5000
Rb ×2 at 0.3333 0.6667 0.2488
Lu ×1 at 0.0000 0.0000 0.0000
P ×2 at 0.3333 0.6667 0.7753
O ×6 at 0.6318 0.8159 0.8421
O ×2 at 0.3333 0.6667 0.5861
Volume 218.4 Å³ per formula unit, formation energy -3922 kJ/mol

### LuZr6P9O36
Space group P-3c1 (No. 165), 104 atoms in the conventional cell
Cell: a = 8.845 Å, c = 22.217 Å
Lu ×2 at 0.0000 0.0000 0.0000
Zr ×4 at 0.3333 0.6667 0.0332
Zr ×4 at 0.0000 0.0000 0.1478
Zr ×4 at 0.3333 0.6667 0.3121
P ×12 at 0.3739 0.3192 0.0778
P ×6 at 0.2923 0.0000 0.2500
O ×12 at 0.4637 0.3105 0.0209
O ×12 at 0.3584 0.4825 0.0808
O ×12 at 0.1836 0.1573 0.0751
O ×12 at 0.0274 0.2029 0.1947
O ×12 at 0.4631 0.3055 0.1338
O ×12 at 0.4689 0.1598 0.2417
Volume 752.7 Å³ per formula unit, formation energy -15532 kJ/mol
Same arrangement of atoms: NdZr6P9O36, SmZr6P9O36, HoZr6P9O36, EuZr6P9O36

### Pb2Lu2O7
Space group Fd-3m (No. 227), 88 atoms in the conventional cell, origin choice 2
Cell: a = 10.495 Å
Lu ×16 at 0.7500 0.7500 0.0000
Pb ×16 at 0.5000 0.5000 0.5000
O ×48 at 0.8494 0.6250 0.6250
O ×8 at 0.1250 0.6250 0.6250
Volume 144.5 Å³ per formula unit, formation energy -2464 kJ/mol
Same arrangement of atoms: Tm2Ru2O7, Tb2Ti2O7, Pb2Tb2O7, Nd2Tc2O7


Relaxed crystal structures (±0.03 eV/atom)

Rb3LuO3
Space group P2_1/c (No. 14), 28 atoms in the conventional cell
Cell: a = 7.683 Å, b = 7.230 Å, c = 11.534 Å, β = 93.66 °
Rb ×4 at 0.6409 0.8360 0.0778
Rb ×4 at 0.0668 0.1228 0.1578
Rb ×4 at 0.6242 0.3043 0.1896
Lu ×4 at 0.1591 0.5893 0.0689
O ×4 at 0.2540 0.8533 0.0471
O ×4 at 0.8865 0.5506 0.0933
O ×4 at 0.3018 0.4456 0.1947
Volume 159.9 Å³ per formula unit, formation energy -2.179 eV/atom

RbLuS2O8
Space group P2/c (No. 13), 24 atoms in the conventional cell
Cell: a = 8.687 Å, b = 5.058 Å, c = 7.524 Å, β = 95.87 °
Rb ×2 at 0.0000 0.1858 0.2500
Lu ×2 at 0.5000 0.8975 0.7500
S ×4 at 0.2840 0.3230 0.8416
O ×4 at 0.6767 0.4040 0.2036
O ×4 at 0.1416 0.6847 0.4235
O ×4 at 0.5812 0.2085 0.5411
O ×4 at 0.7209 0.1520 0.8183
Volume 164.4 Å³ per formula unit, formation energy -2.367 eV/atom